Crystal structures (calculated, ±3 kJ/mol per atom)

MgCu2Se2O8
Space group P1 (No. 1), 13 atoms in the conventional cell
Cell: a = 5.323 Å, b = 5.342 Å, c = 6.668 Å, α = 85.05 °, β = 71.47 °, γ = 70.67 °
Mg ×1 at 0.2875 0.7307 0.7974; neighbours 5 O at 1.99–2.16 Å
Cu ×1 at 0.8377 0.1691 0.1640; neighbours 5 O at 2.07–2.22 Å
Cu ×1 at 0.0869 0.4310 0.4638; neighbours 3 O at 1.93–2.31 Å
Se ×1 at 0.4363 0.7842 0.2499; neighbours 4 O at 1.62–1.68 Å
Se ×1 at 0.6959 0.1108 0.7114; neighbours 4 O at 1.63–1.64 Å
O ×1 at 0.2843 0.6686 0.4833; neighbours 1 Se at 1.68 Å, 1 Cu at 1.93 Å, 1 Mg at 2.16 Å
O ×1 at 0.8452 0.2229 0.4837; neighbours 1 Se at 1.64 Å, 2 Cu at 1.93–2.19 Å
O ×1 at 0.6183 0.8529 0.6727; neighbours 1 Se at 1.63 Å, 1 Mg at 1.99 Å
O ×1 at 0.4572 0.0709 0.2916; neighbours 1 Se at 1.63 Å, 2 Cu at 2.15–2.31 Å
O ×1 at 0.7422 0.5754 0.1342; neighbours 1 Se at 1.62 Å, 1 Cu at 2.07 Å
O ×1 at 0.4160 0.3413 0.8429; neighbours 1 Se at 1.63 Å, 1 Mg at 1.99 Å
O ×1 at 0.9195 0.0212 0.8469; neighbours 1 Se at 1.64 Å, 1 Mg at 2.00 Å, 1 Cu at 2.18 Å
O ×1 at 0.2229 0.8211 0.1084; neighbours 1 Se at 1.65 Å, 1 Mg at 2.06 Å, 1 Cu at 2.22 Å
Volume 169.6 Å³ per formula unit, formation energy -1411 kJ/mol

---

MgCu2Se2O8
Space group Amm2 (No. 38), 26 atoms in the conventional cell
Cell: a = 6.372 Å, b = 6.503 Å, c = 8.185 Å
Mg ×2 at 0.0000 0.5000 0.1776; neighbours 4 O at 1.97–2.07 Å
Cu ×4 at 0.7164 0.5000 0.5064; neighbours 4 O at 1.95–2.35 Å
Se ×2 at 0.5000 0.5000 0.1401; neighbours 4 O at 1.61–1.68 Å
Se ×2 at 0.0000 0.5000 0.8451; neighbours 4 O at 1.62–1.67 Å
O ×4 at 0.2889 0.5000 0.2636; neighbours 1 Se at 1.68 Å, 1 Mg at 1.97 Å, 1 Cu at 1.99 Å
O ×4 at 0.2135 0.5000 0.7378; neighbours 1 Se at 1.62 Å, 1 Cu at 1.95 Å
O ×4 at 0.0000 0.3051 0.9770; neighbours 1 Se at 1.67 Å, 1 Mg at 2.07 Å
O ×4 at 0.5000 0.7087 0.0338; neighbours 1 Se at 1.61 Å, 2 Cu at 2.35 Å
Volume 169.6 Å³ per formula unit, formation energy -1274 kJ/mol

---

TlMgCu2Se2O10
Space group P1 (No. 1), 16 atoms in the conventional cell
Cell: a = 5.900 Å, b = 5.981 Å, c = 7.519 Å, α = 100.88 °, β = 103.94 °, γ = 115.90 °
Mg ×1 at 0.4047 0.4369 0.8338; neighbours 5 O at 1.92–2.28 Å
Tl ×1 at 0.9570 0.4907 0.4631; neighbours 7 O at 2.61–3.10 Å
Cu ×1 at 0.4938 0.9921 0.9913; neighbours 4 O at 1.80–1.89 Å
Cu ×1 at 1.0000 0.4999 0.0019; neighbours 4 O at 1.87–2.05 Å
Se ×1 at 0.2019 0.0847 0.2850; neighbours 4 O at 1.63–1.67 Å
Se ×1 at 0.8008 0.9063 0.7045; neighbours 4 O at 1.60–1.70 Å
O ×1 at 0.0093 0.1845 0.1758; neighbours 1 Se at 1.63 Å, 1 Tl at 2.73 Å
O ×1 at 0.9825 0.7931 0.8094; neighbours 1 Se at 1.63 Å, 1 Tl at 2.81 Å
O ×1 at 0.3284 0.2272 0.5206; neighbours 1 Se at 1.63 Å, 1 Mg at 2.28 Å
O ×1 at 0.6798 0.7918 0.4716; neighbours 1 Se at 1.60 Å, 1 Tl at 2.92 Å
O ×1 at 0.0314 0.7629 0.2278; neighbours 1 Se at 1.64 Å, 1 Cu at 1.99 Å, 1 Tl at 2.61 Å
O ×1 at 0.4657 0.1690 0.2122; neighbours 1 Se at 1.67 Å, 1 Cu at 1.88 Å, 1 Tl at 2.61 Å
O ×1 at 0.9929 0.2324 0.7825; neighbours 1 Se at 1.66 Å, 1 Cu at 2.05 Å, 1 Mg at 2.08 Å, 1 Tl at 3.10 Å
O ×1 at 0.5352 0.8049 0.7800; neighbours 1 Se at 1.70 Å, 1 Cu at 1.89 Å, 1 Mg at 2.15 Å, 1 Tl at 3.10 Å
O ×1 at 0.3663 0.6809 0.0339; neighbours 2 Cu at 1.80–1.87 Å, 1 Mg at 2.02 Å
O ×1 at 0.6247 0.2970 0.9351; neighbours 2 Cu at 1.82–1.87 Å, 1 Mg at 1.92 Å
Volume 218.1 Å³ per formula unit, formation energy -1569 kJ/mol

---

MgCuSi2O6
Space group P-1 (No. 2), 20 atoms in the conventional cell
Cell: a = 4.940 Å, b = 6.343 Å, c = 6.734 Å, α = 87.37 °, β = 78.76 °, γ = 80.73 °
Mg ×2 at 0.7483 0.7241 0.2576; neighbours 5 O at 1.94–2.26 Å
Cu ×2 at 0.2516 0.9047 0.1023; neighbours 6 O at 1.92–2.41 Å
Si ×2 at 0.2951 0.3862 0.2085; neighbours 4 O at 1.59–1.66 Å
Si ×2 at 0.2121 0.7942 0.6133; neighbours 4 O at 1.57–1.68 Å
O ×2 at 0.5884 0.4072 0.2860; neighbours 2 Si at 1.66–1.68 Å, 1 Mg at 2.26 Å
O ×2 at 0.9211 0.7017 0.5990; neighbours 2 Si at 1.65 Å
O ×2 at 0.1436 0.6114 0.1420; neighbours 1 Si at 1.59 Å, 1 Mg at 1.98 Å, 1 Cu at 2.01 Å
O ×2 at 0.3780 0.8451 0.3974; neighbours 1 Si at 1.57 Å, 1 Mg at 1.94 Å, 1 Cu at 2.20 Å
O ×2 at 0.8727 0.0158 0.2241; neighbours 1 Si at 1.61 Å, 2 Cu at 1.92–2.41 Å, 1 Mg at 2.03 Å
O ×2 at 0.6346 0.7923 0.9700; neighbours 1 Si at 1.64 Å, 2 Cu at 1.96–2.10 Å, 1 Mg at 2.13 Å
Volume 102.1 Å³ per formula unit, formation energy -2599 kJ/mol

Crystal structure

### Mg3Cu9Si16O48
Space group P-1 (No. 2), 76 atoms in the conventional cell
Cell: a = 8.065 Å, b = 8.136 Å, c = 13.742 Å, α = 79.13 °, β = 74.59 °, γ = 71.81 °
Mg ×2 at 0.9992 0.7519 0.7474; neighbours 6 O at 1.99–2.28 Å
Mg ×1 at 0.5000 0.0000 0.5000; neighbours 6 O at 2.00–2.22 Å
Cu ×2 at 0.7418 0.2172 0.4680; neighbours 4 O at 1.79–1.85 Å
Cu ×2 at 0.2397 0.9685 0.7169; neighbours 4 O at 1.78–1.85 Å
Cu ×2 at 0.7399 0.7169 0.9685; neighbours 4 O at 1.79–1.85 Å
Cu ×2 at 0.2422 0.4642 0.2205; neighbours 4 O at 1.79–1.84 Å
Cu ×1 at 0.5000 0.5000 0.0000; neighbours 6 O at 1.95–2.34 Å
Si ×2 at 0.8489 0.1660 0.7184; neighbours 4 O at 1.60–1.64 Å
Si ×2 at 0.5805 0.9470 0.7523; neighbours 4 O at 1.61–1.63 Å
Si ×2 at 0.9183 0.8039 0.4966; neighbours 4 O at 1.61–1.63 Å
Si ×2 at 0.6498 0.5857 0.5291; neighbours 4 O at 1.61–1.63 Å
Si ×2 at 0.8516 0.6624 0.2194; neighbours 4 O at 1.61–1.63 Å
Si ×2 at 0.5822 0.4447 0.2576; neighbours 4 O at 1.61–1.64 Å
Si ×2 at 0.9186 0.3033 0.9963; neighbours 4 O at 1.60–1.65 Å
Si ×2 at 0.6496 0.0867 0.0320; neighbours 4 O at 1.61–1.65 Å
O ×2 at 0.9209 0.2407 0.6021; neighbours 2 Si at 1.62 Å
O ×2 at 0.6813 0.0974 0.7162; neighbours 2 Si at 1.61–1.62 Å
O ×2 at 0.8162 0.6544 0.5334; neighbours 2 Si at 1.61–1.62 Å
O ×2 at 0.9839 0.1804 0.4170; neighbours 1 Si at 1.63 Å, 1 Cu at 1.84 Å, 1 Mg at 2.20 Å
O ×2 at 0.5769 0.5060 0.6437; neighbours 2 Si at 1.61 Å
O ×2 at 0.4818 0.9328 0.6660; neighbours 1 Si at 1.63 Å, 1 Cu at 1.84 Å, 1 Mg at 2.22 Å
O ×2 at 0.7626 0.9826 0.4756; neighbours 1 Si at 1.63 Å, 1 Cu at 1.85 Å, 1 Mg at 2.02 Å
O ×2 at 0.7095 0.4474 0.4484; neighbours 1 Si at 1.61 Å, 1 Cu at 1.79 Å
O ×2 at 0.0016 0.4910 0.2551; neighbours 1 Si at 1.63 Å, 1 Cu at 1.82 Å, 1 Mg at 1.99 Å
O ×2 at 0.2611 0.7342 0.7219; neighbours 1 Si at 1.64 Å, 1 Cu at 1.85 Å, 1 Mg at 2.01 Å
O ×2 at 0.2050 0.1988 0.7003; neighbours 1 Si at 1.61 Å, 1 Cu at 1.78 Å
O ×2 at 0.4987 0.7572 0.4937; neighbours 1 Si at 1.63 Å, 1 Cu at 1.82 Å, 1 Mg at 2.00 Å
O ×2 at 0.9224 0.7390 0.1032; neighbours 2 Si at 1.61 Å
O ×2 at 0.6838 0.5944 0.2171; neighbours 2 Si at 1.61 Å
O ×2 at 0.8191 0.1522 0.0331; neighbours 2 Si at 1.60–1.62 Å
O ×2 at 0.9815 0.6814 0.9180; neighbours 1 Si at 1.63 Å, 1 Cu at 1.84 Å, 1 Mg at 2.28 Å
O ×2 at 0.5790 0.0111 0.1480; neighbours 2 Si at 1.62 Å
O ×2 at 0.4831 0.4224 0.1744; neighbours 1 Si at 1.62 Å, 2 Cu at 1.82–2.34 Å
O ×2 at 0.7596 0.4822 0.9768; neighbours 1 Si at 1.65 Å, 2 Cu at 1.85–2.00 Å
O ×2 at 0.7010 0.9482 0.9520; neighbours 1 Si at 1.61 Å, 1 Cu at 1.79 Å
O ×2 at 0.9992 0.9942 0.7550; neighbours 1 Si at 1.64 Å, 1 Cu at 1.82 Å, 1 Mg at 1.99 Å
O ×2 at 0.2623 0.2306 0.2271; neighbours 1 Si at 1.63 Å, 1 Cu at 1.84 Å, 1 Mg at 2.01 Å
O ×2 at 0.2092 0.6945 0.2018; neighbours 1 Si at 1.60 Å, 1 Cu at 1.79 Å
O ×2 at 0.5006 0.2618 0.9950; neighbours 1 Si at 1.65 Å, 2 Cu at 1.83–1.95 Å
Volume 820.3 Å³ per formula unit, formation energy -17375 kJ/mol